Crystal structures (computed, machine-learned potential, ±3 kJ/mol per atom)

PNBr2
Space group Pnma (No. 62), 48 atoms in the conventional cell
Cell: a = 14.165 Å, b = 13.213 Å, c = 6.479 Å
P ×4 at 0.5653 0.7500 0.1025; neighbours 2 N at 1.59 Å, 2 Br at 2.16–2.18 Å
P ×8 at 0.4105 0.8543 0.9536; neighbours 2 N at 1.58 Å, 2 Br at 2.16 Å
Br ×4 at 0.6975 0.7500 0.9313; neighbours 1 P at 2.18 Å
Br ×4 at 0.6134 0.7500 0.4189; neighbours 1 P at 2.16 Å
Br ×8 at 0.4199 0.9285 0.6547; neighbours 1 P at 2.17 Å
Br ×8 at 0.3190 0.9544 0.1257; neighbours 1 P at 2.16 Å
N ×4 at 0.3570 0.7500 0.9231; neighbours 2 P at 1.59 Å
N ×8 at 0.5115 0.8529 0.0579; neighbours 2 P at 1.58 Å
Volume 101.0 Å³ per formula unit, formation energy −131 kJ/mol

---

Pb2NBr5
Space group I4/mcm (No. 140), 32 atoms in the conventional cell
Cell: a = 8.273 Å, c = 13.264 Å
Pb ×8 at 0.6731 0.1731 0.0000; neighbours 8 Br at 2.85–3.24 Å
Br ×16 at 0.1441 0.6441 0.1419; neighbours 3 Pb at 2.85–3.24 Å
Br ×4 at 0.0000 0.0000 0.0000; neighbours 4 Pb at 3.06 Å
N ×4 at 0.5000 0.5000 0.2500
Volume 227.0 Å³ per formula unit, formation energy 62 kJ/mol

---

PdN2Br6
Space group Fm-3m (No. 225), 36 atoms in the conventional cell
Cell: a = 9.726 Å
Pd ×4 at 0.5000 0.0000 0.5000; neighbours 6 Br at 2.44 Å
Br ×24 at 0.2513 0.0000 0.0000; neighbours 1 Pd at 2.44 Å
N ×8 at 0.7500 0.2500 0.7500
Volume 230.0 Å³ per formula unit, formation energy 1058 kJ/mol